## Relaxed crystal structures (calculated, machine-learned potential, ±0.05 eV/atom)

U2P6O21
Space group Cc (No. 9), 116 atoms in the conventional cell
Cell: a = 7.866 Å, b = 11.560 Å, c = 18.866 Å, β = 98.38 °
U ×4 at 0.5845 0.7602 0.5226; neighbours 6 O at 1.77–2.36 Å
U ×4 at 0.6618 0.1341 0.7639; neighbours 7 O at 1.78–3.16 Å
P ×4 at 0.7980 0.9823 0.9897; neighbours 5 O at 1.53–1.72 Å
P ×4 at 0.3329 0.0163 0.3305; neighbours 4 O at 1.48–1.56 Å
P ×4 at 0.4743 0.4064 0.7985; neighbours 3 O at 1.50–1.64 Å
P ×4 at 0.3387 0.0433 0.1844; neighbours 3 O at 1.46–1.68 Å, 1 P at 2.23 Å
P ×4 at 0.3443 0.2078 0.1234; neighbours 2 O at 1.54–1.71 Å, 1 P at 2.23 Å
P ×4 at 0.4294 0.9447 0.9865; neighbours 4 O at 1.49–1.64 Å
O ×4 at 0.7407 0.0156 0.4048; neighbours 1 O at 1.56 Å, 1 P at 1.60 Å, 1 U at 3.16 Å
O ×4 at 0.3160 0.1315 0.5233; neighbours 1 P at 1.49 Å, 1 U at 2.35 Å
O ×4 at 0.3066 0.3011 0.3342; neighbours 1 U at 1.78 Å
O ×4 at 0.5616 0.7826 0.6257; neighbours 1 P at 1.71 Å, 1 U at 2.00 Å
O ×4 at 0.5701 0.2574 0.9284; neighbours 1 U at 1.77 Å
O ×4 at 0.5255 0.6910 0.2530; neighbours 1 P at 1.51 Å, 1 U at 2.28 Å
O ×4 at 0.6686 0.2735 0.3975; neighbours 1 O at 1.21 Å
O ×4 at 0.7949 0.2039 0.6780; neighbours 1 P at 1.54 Å, 1 U at 2.21 Å
O ×4 at 0.6581 0.2389 0.3368; neighbours 1 O at 1.21 Å
O ×4 at 0.4956 0.9633 0.1824; neighbours 1 P at 1.55 Å, 1 U at 2.18 Å
O ×4 at 0.1686 0.9902 0.1693; neighbours 1 P at 1.46 Å
O ×4 at 0.1336 0.9967 0.8204; neighbours 2 P at 1.56–1.64 Å
O ×4 at 0.4201 0.3916 0.0282; neighbours 1 P at 1.53 Å, 1 U at 2.19 Å
O ×4 at 0.6186 0.0935 0.5047; neighbours 2 P at 1.54–1.72 Å
O ×4 at 0.3751 0.9048 0.7685; neighbours 2 P at 1.56–1.68 Å
O ×4 at 0.8276 0.9775 0.7621; neighbours 1 P at 1.50 Å, 1 U at 2.23 Å
O ×4 at 0.3834 0.0847 0.4010; neighbours 2 P at 1.55–1.64 Å
O ×4 at 0.4232 0.0955 0.8279; neighbours 1 P at 1.48 Å, 1 U at 2.42 Å
O ×4 at 0.9230 0.0331 0.9324; neighbours 1 O at 1.56 Å, 1 P at 1.67 Å
O ×4 at 0.7656 0.0924 0.0313; neighbours 1 P at 1.54 Å, 1 U at 2.21 Å
O ×4 at 0.4135 0.9270 0.4954; neighbours 1 P at 1.50 Å, 1 U at 2.36 Å
Volume 424.3 Å³ per formula unit, formation energy -2.077 eV/atom

Li6NCl3
Space group Cm (No. 8), 20 atoms in the conventional cell
Cell: a = 6.373 Å, b = 3.684 Å, c = 13.308 Å, β = 99.85 °
Li ×2 at 0.1514 0.5000 0.0342; neighbours 3 N at 2.14 Å, 1 Cl at 2.75 Å
Li ×2 at 0.0307 0.0000 0.1623; neighbours 1 N at 1.96 Å, 3 Cl at 2.38 Å
Li ×2 at 0.4265 0.5000 0.8721; neighbours 1 N at 1.84 Å, 3 Cl at 2.69 Å
Li ×2 at 0.2673 0.5000 0.4149; neighbours 4 Cl at 2.24–2.36 Å
Li ×2 at 0.5180 0.0000 0.6633; neighbours 4 Cl at 2.24–2.39 Å
Li ×2 at 0.8068 0.5000 0.0033; neighbours 3 N at 2.13 Å
N ×2 at 0.4769 0.5000 0.0126; neighbours 8 Li at 1.84–2.15 Å
Cl ×2 at 0.2261 0.5000 0.2440; neighbours 5 Li at 2.24–2.75 Å
Cl ×2 at 0.4617 0.0000 0.4924; neighbours 4 Li at 2.24–2.36 Å
Cl ×2 at 0.2141 0.0000 0.7459; neighbours 6 Li at 2.38–2.70 Å
Volume 153.9 Å³ per formula unit, formation energy -1.421 eV/atom

UP2S7
Space group Fddd (No. 70), 160 atoms in the conventional cell, origin choice 2
Cell: a = 8.852 Å, b = 15.257 Å, c = 30.112 Å
U ×16 at 0.8750 0.8750 0.9849; neighbours 8 S at 2.78–2.91 Å
P ×32 at 0.3672 0.5681 0.9309; neighbours 4 S at 2.00–2.10 Å
S ×32 at 0.4320 0.7560 0.1935; neighbours 1 P at 2.05 Å, 2 U at 2.86–2.91 Å
S ×32 at 0.3357 0.6552 0.9802; neighbours 1 P at 2.01 Å, 1 U at 2.81 Å
S ×32 at 0.0371 0.7767 0.9234; neighbours 1 P at 2.00 Å, 1 U at 2.78 Å
S ×16 at 0.8750 0.6508 0.3750; neighbours 2 P at 2.10 Å
Volume 254.2 Å³ per formula unit, formation energy -0.764 eV/atom

Yb2Ru
Space group P4/mmm (No. 123), 3 atoms in the conventional cell
Cell: a = 3.296 Å, c = 6.831 Å
Yb ×2 at 0.0000 0.0000 0.7607; neighbours 4 Ru at 2.85 Å, 14 Yb at 3.27–4.66 Å
Ru ×1 at 0.5000 0.5000 0.0000; neighbours 8 Yb at 2.85 Å, 4 Ru at 3.30 Å
Volume 74.2 Å³ per formula unit, formation energy 0.086 eV/atom